Crystal structures of ZnNiP2O7 (calculated, ±1.7 kcal/mol)

1) P-1, 117.9 Å³ per formula unit, relative energy 3.7 kcal/mol; a = 5.459 Å, b = 6.300 Å, c = 7.279 Å, α = 82.3 °, β = 87.2 °, γ = 71.8 °
   Zn: 6 O at 2.00–2.21 Å
   Ni: 5 O at 1.97–2.09 Å
   P: 4 O at 1.49–1.59 Å
   O: 1 to 2 P at 1.49–1.59 Å, 0 to 1 Ni at 1.97–2.09 Å, 0 to 2 Zn at 2.00–2.21 Å
2) P-1, 114.9 Å³ per formula unit, relative energy 3.2 kcal/mol; a = 6.093 Å, b = 6.329 Å, c = 6.586 Å, α = 67.7 °, β = 79.5 °, γ = 80.8 °
   Zn: 5 O at 2.03–2.12 Å
   Ni: 6 O at 2.00–2.25 Å
   P: 4 O at 1.49–1.61 Å
   O: 1 to 2 P at 1.49–1.61 Å, 0 to 2 Ni at 2.00–2.25 Å, 0 to 2 Zn at 2.03–2.12 Å
3) P2_1/c, 117.2 Å³ per formula unit, relative energy 0.0 kcal/mol; a = 6.928 Å, b = 8.255 Å, c = 8.962 Å, β = 113.8 °
   Zn: 5 O at 1.95–2.09 Å
   Ni: 6 O at 2.02–2.15 Å
   P: 4 O at 1.49–1.59 Å
   O: 1 to 2 P at 1.49–1.59 Å, 0 to 1 Zn at 1.95–2.09 Å, 0 to 2 Ni at 2.02–2.15 Å

---

Crystal structures of ZnNiSi2O6 (±6 kJ/mol)

1) Pbca, 103.5 Å³ per formula unit, energy above the lowest 18.7 kJ/mol; a = 5.163 Å, b = 18.192 Å, c = 8.817 Å
   Zn: 6 O at 2.02–2.18 Å
   Si: 4 O at 1.59–1.67 Å
   Ni: 5 O at 1.98–2.32 Å
   O: 1 to 2 Si at 1.59–1.67 Å, 0 to 1 Ni at 1.98–2.32 Å, 0 to 2 Zn at 2.02–2.18 Å
2) C2/c, 106.1 Å³ per formula unit, energy above the lowest 0.0 kJ/mol; a = 9.609 Å, b = 8.964 Å, c = 5.247 Å, β = 110.2 °
   Zn: 4 O at 1.94–2.02 Å
   Si: 4 O at 1.61–1.63 Å
   Ni: 6 O at 2.02–2.17 Å
   O: 1 to 2 Si at 1.61–1.63 Å, 0 to 1 Zn at 1.94–2.02 Å, 0 to 2 Ni at 2.02–2.17 Å

---

Crystal structures of ZnO (±1.3 kJ/mol)

1) F-43m, 23.6 Å³ per formula unit, relative energy 2.9 kJ/mol
   Zn: 4 O at 1.97 Å
   O: 4 Zn at 1.97 Å

2) P4_2/mnm, 24.7 Å³ per formula unit, relative energy 6.3 kJ/mol
   Zn: 4 O at 1.94–2.01 Å
   O: 4 Zn at 1.94–2.01 Å

3) P6_3mc, 23.6 Å³ per formula unit, relative energy 0.0 kJ/mol
   Zn: 4 O at 1.97 Å
   O: 4 Zn at 1.97 Å

4) P6_3/mmc, 30.4 Å³ per formula unit, relative energy 63.1 kJ/mol
   Zn: 3 O at 1.87 Å
   O: 3 Zn at 1.87 Å

---

Crystal structures of ZnP2O6 (±1.4 kcal/mol)

A) C2/c, 100.9 Å³ per formula unit, energy above the lowest 0.0 kcal/mol; a = 9.702 Å, b = 8.846 Å, c = 4.952 Å, β = 108.3 °
   Zn: 6 O at 2.00–2.20 Å
   P: 4 O at 1.48–1.59 Å
   O: 1 to 2 P at 1.48–1.59 Å, 0 to 2 Zn at 2.00–2.20 Å

B) Cc, 117.8 Å³ per formula unit, energy above the lowest 4.1 kcal/mol; a = 7.636 Å, b = 7.602 Å, c = 16.247 Å, β = 92.2 °
   Zn: 4 O at 1.91–1.96 Å
   P: 4 O at 1.47–1.60 Å
   O: 1 to 2 P at 1.47–1.60 Å, 0 to 1 Zn at 1.91–1.96 Å